# Relaxed crystal structures (calculated, ±3 kJ/mol per atom)

### Zn3MnFe8O16
Space group P-4m2 (No. 115), 28 atoms in the conventional cell
Cell: a = 5.955 Å, c = 8.422 Å
Mn ×1 at 0.5000 0.5000 0.0000; neighbours 4 O at 2.01 Å
Zn ×1 at 0.0000 0.0000 0.5000; neighbours 4 O at 1.97 Å
Zn ×2 at 0.5000 0.0000 0.7496; neighbours 4 O at 1.97 Å
Fe ×4 at 0.5000 0.7511 0.3765; neighbours 6 O at 2.01 Å
Fe ×4 at 0.0000 0.2489 0.8734; neighbours 6 O at 2.01–2.03 Å
O ×4 at 0.5000 0.2716 0.6150; neighbours 1 Zn at 1.97 Å, 3 Fe at 2.01 Å
O ×4 at 0.0000 0.7704 0.1140; neighbours 1 Zn at 1.98 Å, 3 Fe at 2.02 Å
O ×4 at 0.5000 0.2249 0.1386; neighbours 3 Fe at 2.01 Å, 1 Mn at 2.01 Å
O ×4 at 0.0000 0.7295 0.6343; neighbours 1 Zn at 1.97 Å, 3 Fe at 2.02 Å
Volume 298.7 Å³ per formula unit, formation energy -4833 kJ/mol

### CoLa3InS7
Space group P6_3 (No. 173), 24 atoms in the conventional cell
Cell: a = 10.096 Å, c = 6.246 Å
La ×6 at 0.3736 0.2229 0.3028; neighbours 8 S at 2.85–3.77 Å
In ×2 at 0.3333 0.6667 0.3769; neighbours 4 S at 2.38–2.44 Å
Co ×2 at 0.0000 0.0000 0.0007; neighbours 6 S at 2.49–2.61 Å
S ×6 at 0.0951 0.2293 0.2354; neighbours 2 Co at 2.49–2.61 Å, 4 La at 2.88–3.77 Å
S ×6 at 0.5143 0.0811 0.0403; neighbours 1 In at 2.44 Å, 3 La at 2.89–3.07 Å
S ×2 at 0.3333 0.6667 0.9956; neighbours 1 In at 2.38 Å, 3 La at 2.85 Å
Volume 275.6 Å³ per formula unit, formation energy -2067 kJ/mol

### CdHo2Se4
Space group Fd-3m (No. 227), 56 atoms in the conventional cell, origin choice 2
Cell: a = 11.626 Å
Ho ×16 at 0.7500 0.2500 0.0000; neighbours 6 Se at 2.83 Å
Cd ×8 at 0.8750 0.3750 0.3750; neighbours 4 Se at 2.65 Å
Se ×32 at 0.9935 0.2565 0.9935; neighbours 1 Cd at 2.65 Å, 3 Ho at 2.83 Å
Volume 196.4 Å³ per formula unit, formation energy -1186 kJ/mol

# Relaxed crystal structures (±0.05 eV per atom)

TlAlFe2F2
Space group C2/m (No. 12), 24 atoms in the conventional cell
Cell: a = 8.426 Å, b = 5.468 Å, c = 8.532 Å, β = 101.52 °
Al ×2 at 0.5000 0.0000 0.5000; neighbours 2 F at 1.93 Å
Al ×2 at 0.0000 0.0000 0.5000; neighbours 2 F at 2.02 Å
Tl ×4 at 0.2711 0.0000 0.9304; neighbours 2 F at 2.96–3.00 Å
Fe ×8 at 0.2773 0.2197 0.6361; neighbours 2 F at 2.11–2.14 Å, 2 Fe at 2.30–2.40 Å
F ×4 at 0.3681 0.0000 0.2878; neighbours 1 Al at 1.93 Å, 2 Fe at 2.14 Å, 1 Tl at 3.00 Å
F ×4 at 0.9457 0.0000 0.7195; neighbours 1 Al at 2.02 Å, 2 Fe at 2.11 Å, 1 Tl at 2.96 Å
Volume 96.3 Å³ per formula unit, formation energy -5.26 eV per formula unit

---

MgVCl2O
Space group Cm (No. 8), 10 atoms in the conventional cell
Cell: a = 13.726 Å, b = 3.731 Å, c = 3.488 Å, β = 98.51 °
Mg ×2 at 0.1655 0.0000 0.6780; neighbours 1 O at 1.89 Å, 5 Cl at 2.48–2.58 Å
V ×2 at 0.4571 0.5000 0.0722; neighbours 2 O at 1.92–2.05 Å, 2 Cl at 2.53 Å
Cl ×2 at 0.3483 0.0000 0.7586; neighbours 1 Mg at 2.48 Å, 2 V at 2.53 Å
Cl ×2 at 0.1815 0.5000 0.1810; neighbours 4 Mg at 2.55–2.58 Å
O ×2 at 0.0266 0.0000 0.5918; neighbours 1 Mg at 1.89 Å, 2 V at 1.92–2.05 Å
Volume 88.3 Å³ per formula unit, formation energy -9.03 eV per formula unit

---

Er4PtGa12
Space group Im-3m (No. 229), 34 atoms in the conventional cell
Cell: a = 8.481 Å
Er ×8 at 0.7500 0.7500 0.7500; neighbours 12 Ga at 3.00–3.02 Å, 2 Pt at 3.67 Å, 6 Er at 4.24 Å
Ga ×12 at 0.2963 0.0000 0.0000; neighbours 1 Pt at 2.51 Å, 4 Ga at 2.73 Å, 4 Er at 3.02 Å
Ga ×12 at 0.7500 0.5000 0.0000; neighbours 8 Ga at 2.73–3.00 Å, 4 Er at 3.00 Å
Pt ×2 at 0.5000 0.5000 0.5000; neighbours 6 Ga at 2.51 Å, 8 Er at 3.67 Å
Volume 305.0 Å³ per formula unit, formation energy -12.04 eV per formula unit

---

Ca5P8
Space group C2/m (No. 12), 26 atoms in the conventional cell
Cell: a = 6.874 Å, b = 11.830 Å, c = 7.448 Å, β = 108.16 °
Ca ×2 at 0.5000 0.0000 0.5000; neighbours 8 P at 2.87–3.32 Å, 10 Ca at 3.83–4.21 Å
Ca ×4 at 0.5000 0.6758 0.5000; neighbours 8 P at 2.88–3.37 Å, 10 Ca at 3.83–4.21 Å
Ca ×4 at 0.5000 0.1653 0.0000; neighbours 6 P at 2.93 Å, 9 Ca at 3.91–4.21 Å
P ×4 at 0.2230 0.0000 0.7574; neighbours 1 P at 2.15 Å, 5 Ca at 2.92–3.09 Å
P ×8 at 0.7680 0.1532 0.7603; neighbours 1 P at 2.17 Å, 5 Ca at 2.87–3.00 Å
P ×4 at 0.9482 0.0000 0.8380; neighbours 4 P at 2.15–2.29 Å, 3 Ca at 3.32–3.37 Å
Volume 287.8 Å³ per formula unit, formation energy -13.27 eV per formula unit

---

Ca6Mg7La14Ti13O60
Space group P1 (No. 1), 100 atoms in the conventional cell
Cell: a = 5.495 Å, b = 5.528 Å, c = 39.086 Å, α = 89.90 °, β = 89.98 °, γ = 89.79 °
Ca: neighbours 9 to 10 O at 2.30–3.15 Å
La: neighbours 11 to 12 O at 2.33–3.40 Å
Mg: neighbours 6 O at 1.94–2.22 Å
Ti: neighbours 6 O at 1.84–2.25 Å
O: neighbours 0 to 2 Ti at 1.84–2.25 Å, 2 to 4 La at 2.33–3.40 Å, 0 to 2 Ca at 2.30–3.15 Å, 0 to 2 Mg at 1.94–2.22 Å
Volume 1187.4 Å³ per formula unit, formation energy -353.53 eV per formula unit

---

Zn2FeWO6
Space group P2_1/c (No. 14), 20 atoms in the conventional cell
Cell: a = 5.185 Å, b = 5.184 Å, c = 9.202 Å, β = 122.71 °
Zn ×4 at 0.7742 0.0281 0.2599; neighbours 4 O at 1.98–2.04 Å
Fe ×2 at 0.0000 0.5000 0.5000; neighbours 6 O at 2.00–2.20 Å
W ×2 at 0.5000 0.0000 0.5000; neighbours 6 O at 1.89–1.97 Å
O ×4 at 0.5662 0.3097 0.4164; neighbours 1 W at 1.89 Å, 1 Zn at 1.98 Å, 1 Fe at 2.18 Å
O ×4 at 0.2318 0.1693 0.5518; neighbours 1 W at 1.91 Å, 1 Fe at 2.00 Å, 1 Zn at 2.03 Å
O ×4 at 0.8468 0.4054 0.2314; neighbours 1 W at 1.97 Å, 2 Zn at 2.03 Å, 1 Fe at 2.20 Å
Volume 104.1 Å³ per formula unit, formation energy -18.71 eV per formula unit

---

Eu3VGeO9
Space group P2_1/c (No. 14), 56 atoms in the conventional cell
Cell: a = 6.922 Å, b = 12.236 Å, c = 9.628 Å, β = 115.33 °
Eu ×4 at 0.5513 0.3652 0.8836; neighbours 8 O at 2.35–2.57 Å
Eu ×4 at 0.8990 0.3612 0.6606; neighbours 8 O at 2.31–2.70 Å
Eu ×4 at 0.1349 0.1053 0.6291; neighbours 7 O at 2.28–2.51 Å
V ×4 at 0.7198 0.6621 0.5180; neighbours 4 O at 1.69–1.73 Å
Ge ×4 at 0.6926 0.0978 0.7473; neighbours 4 O at 1.73–1.79 Å
O ×4 at 0.5275 0.3340 0.6337; neighbours 1 V at 1.71 Å, 2 Eu at 2.37–2.49 Å
O ×4 at 0.5646 0.5743 0.9082; neighbours 1 Ge at 1.79 Å, 3 Eu at 2.29–2.57 Å
O ×4 at 0.7858 0.5408 0.6151; neighbours 1 V at 1.71 Å, 2 Eu at 2.31–2.42 Å
O ×4 at 0.6728 0.1710 0.8943; neighbours 1 Ge at 1.73 Å, 2 Eu at 2.40–2.51 Å
O ×4 at 0.7424 0.7492 0.6659; neighbours 1 V at 1.73 Å, 3 Eu at 2.35–2.70 Å
O ×4 at 0.8797 0.4195 0.8852; neighbours 4 Eu at 2.28–2.36 Å
O ×4 at 0.8205 0.1663 0.6467; neighbours 1 Ge at 1.78 Å, 3 Eu at 2.37–2.45 Å
O ×4 at 0.0949 0.2855 0.5337; neighbours 1 V at 1.69 Å, 2 Eu at 2.36 Å
O ×4 at 0.2224 0.4620 0.7178; neighbours 1 Ge at 1.75 Å, 2 Eu at 2.40–2.45 Å
Volume 184.3 Å³ per formula unit, formation energy -42.10 eV per formula unit

---

BeB6H14
Space group P2_1/c (No. 14), 84 atoms in the conventional cell
Cell: a = 8.492 Å, b = 8.161 Å, c = 12.445 Å, β = 123.76 °
Be ×4 at 0.4821 0.1678 0.3245; neighbours 4 H at 1.52–1.58 Å, 4 B at 1.90–2.03 Å
B ×4 at 0.4012 0.2447 0.9340; neighbours 3 H at 1.19–1.33 Å, 2 B at 1.77 Å, 1 Be at 1.97 Å
B ×4 at 0.1517 0.2289 0.8470; neighbours 3 H at 1.18–1.34 Å, 3 B at 1.72–1.77 Å
B ×4 at 0.0503 0.3070 0.6935; neighbours 3 H at 1.18–1.33 Å, 3 B at 1.72–1.76 Å
B ×4 at 0.2279 0.3768 0.6728; neighbours 3 H at 1.19–1.33 Å, 2 B at 1.76–1.78 Å, 1 Be at 1.96 Å
B ×4 at 0.2506 0.3998 0.8232; neighbours 1 H at 1.19 Å, 4 B at 1.74–1.78 Å, 1 Be at 2.03 Å
B ×4 at 0.7155 0.0935 0.3543; neighbours 4 H at 1.19–1.26 Å, 1 Be at 1.90 Å
H ×4 at 0.7114 0.4641 0.7643; neighbours 1 B at 1.20 Å
H ×4 at 0.8636 0.4040 0.9564; neighbours 1 B at 1.19 Å
H ×4 at 0.6535 0.2632 0.8243; neighbours 1 B at 1.25 Å, 1 Be at 1.56 Å
H ×4 at 0.6025 0.4861 0.8696; neighbours 1 B at 1.26 Å, 1 Be at 1.52 Å
H ×4 at 0.5010 0.1749 0.9042; neighbours 1 B at 1.24 Å, 1 Be at 1.58 Å
H ×4 at 0.0937 0.2644 0.6100; neighbours 2 B at 1.33 Å
H ×4 at 0.2873 0.1160 0.9011; neighbours 2 B at 1.33 Å
H ×4 at 0.0532 0.1540 0.7322; neighbours 2 B at 1.33 Å
H ×4 at 0.2381 0.9702 0.3604; neighbours 1 B at 1.19 Å
H ×4 at 0.1876 0.0122 0.1004; neighbours 1 B at 1.19 Å
H ×4 at 0.8926 0.1445 0.1337; neighbours 1 B at 1.18 Å
H ×4 at 0.0660 0.2778 0.3957; neighbours 1 B at 1.18 Å
H ×4 at 0.4820 0.2401 0.5475; neighbours 1 B at 1.19 Å
H ×4 at 0.3496 0.2128 0.1781; neighbours 1 B at 1.24 Å, 1 Be at 1.56 Å
Volume 179.3 Å³ per formula unit, formation energy -1.50 eV per formula unit